## Crystal structures of BaCaEuWO6 (computed, from a machine-learned potential, ±7 meV/atom)

a) F-43m, 142.5 Å³ per formula unit, energy above the lowest 29 meV/atom; a = 8.292 Å
   Ba: 12 O at 2.94 Å
   Ca: 6 O at 2.23 Å
   Eu: 12 O at 2.94 Å
   W: 6 O at 1.91 Å
   O: 1 W at 1.91 Å, 1 Ca at 2.23 Å, 2 Ba at 2.94 Å, 2 Eu at 2.94 Å

b) P-1, 141.7 Å³ per formula unit, energy above the lowest 0 meV/atom; a = 5.853 Å, b = 5.856 Å, c = 8.266 Å, α = 89.5 °, β = 89.6 °, γ = 89.8 °
   Ba: 12 O at 2.68–3.47 Å
   Ca: 6 O at 2.27–2.30 Å
   Eu: 10 O at 2.54–3.29 Å
   W: 6 O at 1.92–1.93 Å
   O: 1 W at 1.92–1.93 Å, 1 Ca at 2.27–2.30 Å, 1 to 2 Eu at 2.54–3.29 Å, 2 Ba at 2.68–3.47 Å

c) Pnnn, 146.8 Å³ per formula unit, energy above the lowest 107 meV/atom; a = 8.351 Å, b = 8.375 Å, c = 8.396 Å
   Ba: 12 O at 2.59–3.60 Å
   Ca: 4 to 8 O at 2.36–3.10 Å
   Eu: 6 O at 2.36–2.43 Å
   W: 6 O at 1.91–1.94 Å
   O: 1 W at 1.91–1.94 Å, 1 Eu at 2.36–2.43 Å, 2 Ba at 2.59–3.60 Å, 1 Ca at 2.36–3.10 Å

d) F-43m, 146.4 Å³ per formula unit, energy above the lowest 196 meV/atom; a = 8.366 Å
   Ba: 12 O at 2.96 Å
   Ca: 12 O at 2.96 Å
   Eu: 6 O at 2.24 Å
   W: 6 O at 1.95 Å
   O: 1 W at 1.95 Å, 1 Eu at 2.24 Å, 2 Ba at 2.96 Å, 2 Ca at 2.96 Å

e) P-4n2, 145.2 Å³ per formula unit, energy above the lowest 126 meV/atom; a = 5.812 Å, c = 8.596 Å
   Ba: 12 O at 2.77–3.31 Å
   Ca: 8 O at 2.44–2.91 Å
   Eu: 6 O at 2.35–2.39 Å
   W: 6 O at 1.92–1.95 Å
   O: 1 W at 1.92–1.95 Å, 1 Eu at 2.35–2.39 Å, 1 to 2 Ca at 2.44–2.91 Å, 2 Ba at 2.77–3.31 Å

* * *

## Crystal structures of BaCaGdBiO6

A) F-43m, 155.2 Å³ per formula unit, energy above the lowest 109 meV/atom; a = 8.530 Å
   Ba: 12 O at 3.02 Å
   Ca: 12 O at 3.02 Å
   Gd: 6 O at 2.21 Å
   Bi: 6 O at 2.05 Å
   O: 1 Bi at 2.05 Å, 1 Gd at 2.21 Å, 2 Ba at 3.02 Å, 2 Ca at 3.02 Å
B) P222, 149.9 Å³ per formula unit, energy above the lowest 0 meV/atom; a = 8.407 Å, b = 8.431 Å, c = 8.459 Å
   Ba: 12 O at 2.64–3.59 Å
   Ca: 4 to 8 O at 2.36–3.02 Å
   Gd: 6 O at 2.22–2.28 Å
   Bi: 6 O at 2.06–2.10 Å
   O: 1 Bi at 2.06–2.10 Å, 1 Gd at 2.22–2.28 Å, 1 to 3 Ba at 2.64–3.59 Å, 0 to 2 Ca at 2.36–3.02 Å
C) P-1, 149.9 Å³ per formula unit, energy above the lowest 1 meV/atom; a = 5.929 Å, b = 5.954 Å, c = 8.491 Å, α = 90.1 °, β = 90.1 °, γ = 90.1 °
   Ba: 10 O at 2.65–3.26 Å
   Ca: 7 O at 2.38–3.15 Å
   Gd: 6 O at 2.22–2.31 Å
   Bi: 6 O at 2.06–2.11 Å
   O: 1 Bi at 2.06–2.11 Å, 1 Gd at 2.22–2.31 Å, 1 to 2 Ba at 2.65–3.26 Å, 0 to 2 Ca at 2.38–3.15 Å